Crystal structures (computed, machine-learned potential, ±0.05 eV/atom)

HoH16C2NS2O12
Space group Pnma (No. 62), 136 atoms in the conventional cell
Cell: a = 10.722 Å, b = 11.751 Å, c = 9.798 Å
Ho ×4 at 0.6253 0.7500 0.5247; neighbours 8 O at 2.30–2.39 Å
H ×8 at 0.9718 0.0736 0.4625; neighbours 1 C at 1.08 Å
H ×8 at 0.3978 0.0373 0.6352; neighbours 1 O at 0.98 Å
H ×8 at 0.8703 0.8161 0.8997; neighbours 1 O at 0.98 Å
H ×8 at 0.8432 0.3534 0.5349; neighbours 1 C at 1.09 Å
H ×8 at 0.9636 0.9164 0.1250; neighbours 1 O at 0.98 Å
H ×8 at 0.7800 0.6831 0.2812; neighbours 1 O at 0.98 Å
H ×4 at 0.9206 0.7500 0.5552; neighbours 1 N at 1.02 Å
H ×8 at 0.9880 0.3580 0.6244; neighbours 1 C at 1.09 Å
H ×4 at 0.4491 0.2500 0.1428; neighbours 1 N at 1.02 Å
C ×8 at 0.5561 0.6452 0.0246; neighbours 3 H at 1.08 Å, 1 N at 1.48 Å
S ×8 at 0.7189 0.9393 0.6999; neighbours 4 O at 1.46–1.49 Å
N ×4 at 0.9845 0.2500 0.4544; neighbours 2 H at 1.02 Å, 2 C at 1.48 Å
O ×8 at 0.7807 0.6145 0.5799; neighbours 1 S at 1.49 Å, 1 Ho at 2.37 Å
O ×4 at 0.2700 0.7500 0.1608; neighbours 2 H at 0.98 Å, 1 Ho at 2.39 Å
O ×8 at 0.8102 0.9409 0.1737; neighbours 1 S at 1.46 Å
O ×8 at 0.3987 0.3729 0.2846; neighbours 1 S at 1.49 Å, 1 Ho at 2.38 Å
O ×8 at 0.7030 0.0705 0.3216; neighbours 1 S at 1.46 Å
O ×4 at 0.5904 0.2500 0.4426; neighbours 2 H at 0.98 Å, 1 Ho at 2.34 Å
O ×8 at 0.4490 0.3979 0.6065; neighbours 2 H at 0.98 Å, 1 Ho at 2.30 Å
Volume 308.6 Å³ per formula unit, formation energy -1.226 eV/atom

HoH5CPO7
Space group P-1 (No. 2), 30 atoms in the conventional cell
Cell: a = 6.425 Å, b = 6.830 Å, c = 7.493 Å, α = 110.49 °, β = 94.55 °, γ = 90.98 °
Ho ×2 at 0.8743 0.7781 0.0664; neighbours 8 O at 2.27–2.45 Å
P ×2 at 0.6688 0.2524 0.0209; neighbours 1 H at 1.39 Å, 3 O at 1.51–1.54 Å
H ×2 at 0.4508 0.8457 0.5644; neighbours 1 O at 0.97 Å
H ×2 at 0.7229 0.6775 0.6444; neighbours 1 O at 0.98 Å
H ×2 at 0.5407 0.7622 0.3689; neighbours 1 O at 0.97 Å
H ×2 at 0.8341 0.4848 0.6791; neighbours 1 O at 0.98 Å
H ×2 at 0.6104 0.2878 0.2034; neighbours 1 P at 1.39 Å
C ×2 at 0.0644 0.9076 0.5012; neighbours 2 O at 1.25 Å, 1 C at 1.53 Å
O ×2 at 0.8340 0.0760 0.3451; neighbours 1 C at 1.25 Å, 1 Ho at 2.39 Å
O ×2 at 0.4710 0.2304 0.8905; neighbours 1 P at 1.51 Å, 1 Ho at 2.27 Å
O ×2 at 0.4268 0.2153 0.4966; neighbours 2 H at 0.97 Å
O ×2 at 0.8210 0.4311 0.0309; neighbours 1 P at 1.53 Å, 2 Ho at 2.31–2.45 Å
O ×2 at 0.0573 0.7553 0.3466; neighbours 1 C at 1.25 Å, 1 Ho at 2.38 Å
O ×2 at 0.8009 0.0576 0.9627; neighbours 1 P at 1.54 Å, 2 Ho at 2.34–2.41 Å
O ×2 at 0.7989 0.6303 0.7391; neighbours 2 H at 0.98 Å, 1 Ho at 2.31 Å
Volume 153.3 Å³ per formula unit, formation energy -1.879 eV/atom

CH3I
Space group Pnma (No. 62), 20 atoms in the conventional cell
Cell: a = 4.557 Å, b = 6.796 Å, c = 9.828 Å
H ×4 at 0.0927 0.7500 0.5895; neighbours 1 C at 1.08 Å
H ×8 at 0.7823 0.8827 0.6551; neighbours 1 C at 1.09 Å
C ×4 at 0.8568 0.7500 0.6043; neighbours 3 H at 1.08 Å, 1 I at 2.14 Å
I ×4 at 0.6619 0.7500 0.4063; neighbours 1 C at 2.14 Å
Volume 76.1 Å³ per formula unit, formation energy -0.120 eV/atom